## Relaxed crystal structures (computed, machine-learned potential, ±6 kJ/mol per atom)

### Mg2AgAu
Space group Fm-3m (No. 225), 16 atoms in the conventional cell
Cell: a = 6.518 Å
Mg ×8 at 0.7500 0.2500 0.2500; neighbours 4 Ag at 2.82 Å, 4 Au at 2.82 Å, 6 Mg at 3.26 Å
Ag ×4 at 0.0000 0.0000 0.0000; neighbours 8 Mg at 2.82 Å, 6 Au at 3.26 Å
Au ×4 at 0.5000 0.5000 0.5000; neighbours 8 Mg at 2.82 Å, 6 Ag at 3.26 Å
Volume 69.2 Å³ per formula unit, formation energy -152 kJ/mol

### AgAuO3
Space group Cmcm (No. 63), 40 atoms in the conventional cell
Cell: a = 7.541 Å, b = 10.301 Å, c = 6.900 Å
Ag ×4 at 0.0000 0.8792 0.7500; neighbours 4 O at 2.21–2.63 Å
Ag ×4 at 0.0000 0.5062 0.2500; neighbours 6 O at 2.16–2.56 Å
Au ×8 at 0.7500 0.7500 0.5000; neighbours 4 O at 2.05–2.07 Å
O ×8 at 0.8300 0.8451 0.2500; neighbours 1 O at 1.40 Å, 2 Au at 2.07 Å
O ×8 at 0.7828 0.0238 0.7500; neighbours 1 O at 1.40 Å, 2 Ag at 2.16–2.21 Å
O ×8 at 0.0000 0.6734 0.5239; neighbours 2 Au at 2.05 Å, 3 Ag at 2.42–2.63 Å
Volume 67.0 Å³ per formula unit, formation energy 96 kJ/mol

### AgAuO3
Space group Fd-3m (No. 227), 80 atoms in the conventional cell, origin choice 2
Cell: a = 10.107 Å
Ag ×16 at 0.0000 0.5000 0.0000; neighbours 6 O at 2.44 Å
Au ×16 at 0.7500 0.7500 0.0000; neighbours 6 O at 1.99 Å
O ×48 at 0.4139 0.6250 0.1250; neighbours 2 Au at 1.99 Å, 2 Ag at 2.44 Å
Volume 64.5 Å³ per formula unit, formation energy 39 kJ/mol

### AgAuO2
Space group P2_1/c (No. 14), 8 atoms in the conventional cell
Cell: a = 5.747 Å, b = 3.701 Å, c = 5.467 Å, β = 106.06 °
Ag ×2 at 0.0000 0.5000 0.0000; neighbours 4 O at 2.14–2.72 Å
Au ×2 at 0.5000 0.5000 0.5000; neighbours 4 O at 1.99 Å
O ×4 at 0.6965 0.6940 0.2814; neighbours 2 Au at 1.99 Å, 2 Ag at 2.14–2.72 Å
Volume 55.9 Å³ per formula unit, formation energy -62 kJ/mol

### PaAgAu2
Space group Fm-3m (No. 225), 16 atoms in the conventional cell
Cell: a = 6.847 Å
Pa ×4 at 0.0000 0.0000 0.0000; neighbours 8 Au at 2.96 Å, 6 Ag at 3.42 Å, 12 Pa at 4.84 Å
Ag ×4 at 0.5000 0.5000 0.5000; neighbours 8 Au at 2.96 Å, 6 Pa at 3.42 Å
Au ×8 at 0.2500 0.7500 0.7500; neighbours 4 Pa at 2.96 Å, 4 Ag at 2.96 Å
Volume 80.2 Å³ per formula unit, formation energy -110 kJ/mol

### Pd2AgAu
Space group I-4m2 (No. 119), 8 atoms in the conventional cell
Cell: a = 3.956 Å, c = 7.928 Å
Ag ×2 at 0.5000 0.0000 0.2500; neighbours 8 Pd at 2.80 Å, 4 Au at 2.80 Å
Pd ×2 at 0.5000 0.5000 0.0000; neighbours 4 Au at 2.80 Å, 4 Ag at 2.80 Å, 4 Pd at 2.80 Å
Pd ×2 at 0.0000 0.5000 0.2500; neighbours 4 Ag at 2.80 Å, 4 Au at 2.80 Å, 4 Pd at 2.80 Å
Au ×2 at 0.0000 0.0000 0.0000; neighbours 8 Pd at 2.80 Å, 4 Ag at 2.80 Å
Volume 62.1 Å³ per formula unit, formation energy -35 kJ/mol

### PdAgAu2
Space group Fm-3m (No. 225), 16 atoms in the conventional cell
Cell: a = 6.370 Å
Ag ×4 at 0.0000 0.0000 0.0000; neighbours 8 Au at 2.76 Å, 6 Pd at 3.19 Å
Pd ×4 at 0.0000 0.0000 0.5000; neighbours 8 Au at 2.76 Å, 6 Ag at 3.19 Å
Au ×8 at 0.2500 0.2500 0.2500; neighbours 4 Pd at 2.76 Å, 4 Ag at 2.76 Å, 6 Au at 3.19 Å
Volume 64.6 Å³ per formula unit, formation energy -26 kJ/mol

### PmAgAu2
Space group Fm-3m (No. 225), 16 atoms in the conventional cell
Cell: a = 6.896 Å
Pm ×4 at 0.0000 0.5000 0.0000; neighbours 8 Au at 2.99 Å, 6 Ag at 3.45 Å, 12 Pm at 4.88 Å
Ag ×4 at 0.0000 0.5000 0.5000; neighbours 8 Au at 2.99 Å, 6 Pm at 3.45 Å
Au ×8 at 0.2500 0.2500 0.2500; neighbours 4 Ag at 2.99 Å, 4 Pm at 2.99 Å
Volume 82.0 Å³ per formula unit, formation energy -204 kJ/mol